Relaxed crystal structure (computed, machine-learned potential, ±0.7 kcal/mol per atom)

SrCaHfZrO6
Space group F-43m (No. 216), 40 atoms in the conventional cell
Cell: a = 8.205 Å
Sr ×4 at 0.2500 0.7500 0.7500
Ca ×4 at 0.2500 0.2500 0.7500
Hf ×4 at 0.0000 0.0000 0.5000
Zr ×4 at 0.0000 0.0000 0.0000
O ×24 at 0.2495 0.0000 0.5000
Volume 138.1 Å³ per formula unit, formation energy -825 kcal/mol